Crystal structure (computed, machine-learned potential, ±0.03 eV per atom)

RbNaS
Space group P4/nmm (No. 129), 6 atoms in the conventional cell
Cell: a = 4.652 Å, c = 7.504 Å
Rb ×2; neighbours 6 S at 3.32–4.19 Å
Na ×2; neighbours 4 S at 2.80 Å
S ×2; neighbours 4 Na at 2.80 Å, 6 Rb at 3.32–4.19 Å
Volume 81.2 Å³ per formula unit, formation energy -3.86 eV per formula unit
Same arrangement of atoms: BaHBr

---

Crystal structures (±3 kJ/mol per atom)

Rb2Nb2Si2O11
Space group P4_122 (No. 91), 136 atoms in the conventional cell
Cell: a = 7.308 Å, c = 38.983 Å
Rb ×4 at 0.0476 0.0476 0.3750; neighbours 12 O at 2.83–3.67 Å
Rb ×8 at 0.0094 0.4428 0.0743; neighbours 14 O at 2.72–3.76 Å
Rb ×4 at 0.5000 0.3773 0.0000; neighbours 10 O at 2.92–3.42 Å
Nb ×8 at 0.2737 0.5011 0.1613; neighbours 6 O at 1.84–2.07 Å
Nb ×8 at 0.4983 0.2334 0.0937; neighbours 6 O at 1.83–2.07 Å
Si ×8 at 0.0016 0.2196 0.2089; neighbours 4 O at 1.61–1.63 Å
Si ×8 at 0.0023 0.2156 0.2912; neighbours 4 O at 1.61–1.63 Å
O ×8 at 0.3021 0.1815 0.0572; neighbours 1 Si at 1.61 Å, 1 Nb at 2.06 Å, 3 Rb at 2.94–3.64 Å
O ×8 at 0.3155 0.3101 0.1261; neighbours 2 Nb at 1.92–1.98 Å, 3 Rb at 3.16–3.51 Å
O ×8 at 0.9986 0.0021 0.1995; neighbours 2 Si at 1.63 Å, 2 Rb at 2.95–3.36 Å
O ×8 at 0.2410 0.0029 0.0001; neighbours 2 Si at 1.61 Å, 1 Rb at 3.33 Å
O ×8 at 0.6927 0.1824 0.0566; neighbours 1 Si at 1.61 Å, 1 Nb at 2.06 Å, 2 Rb at 2.98–3.08 Å
O ×4 at 0.6922 0.6922 0.3750; neighbours 2 Nb at 1.95 Å, 3 Rb at 3.20–3.67 Å
O ×8 at 0.4975 0.4912 0.0718; neighbours 2 Nb at 1.84–2.07 Å, 3 Rb at 2.92–3.76 Å
O ×4 at 0.3214 0.3214 0.3750; neighbours 2 Nb at 1.95 Å, 3 Rb at 2.83–3.47 Å
O ×8 at 0.4098 0.0828 0.2493; neighbours 1 O at 1.21 Å, 3 Rb at 3.14–3.42 Å
O ×8 at 0.1858 0.3067 0.1935; neighbours 1 Si at 1.61 Å, 1 Nb at 2.00 Å, 1 Rb at 3.63 Å
O ×8 at 0.0068 0.5055 0.1432; neighbours 2 Nb at 1.83–2.07 Å, 2 Rb at 2.72–3.36 Å
O ×8 at 0.1865 0.2984 0.3076; neighbours 1 Si at 1.61 Å, 1 Nb at 2.01 Å, 2 Rb at 3.36–3.50 Å
Volume 260.3 Å³ per formula unit, formation energy -4508 kJ/mol
Same arrangement of atoms: Rb2Ta2Si2O11

---

RbSr2Nb3O10
Space group P4/mmm (No. 123), 16 atoms in the conventional cell
Cell: a = 3.921 Å, c = 15.051 Å
Rb ×1 at 0.5000 0.5000 0.5000; neighbours 8 O at 3.13 Å
Sr ×2 at 0.5000 0.5000 0.1459; neighbours 12 O at 2.60–2.94 Å
Nb ×1 at 0.0000 0.0000 0.0000; neighbours 6 O at 1.94–1.96 Å
Nb ×2 at 0.0000 0.0000 0.2867; neighbours 6 O at 1.76–2.38 Å
O ×2 at 0.0000 0.0000 0.5966; neighbours 1 Nb at 1.76 Å, 4 Rb at 3.13 Å
O ×4 at 0.5000 0.0000 0.7406; neighbours 2 Nb at 2.00 Å, 2 Sr at 2.60 Å
O ×2 at 0.0000 0.5000 0.0000; neighbours 2 Nb at 1.96 Å, 4 Sr at 2.94 Å
O ×2 at 0.0000 0.0000 0.1287; neighbours 2 Nb at 1.94–2.38 Å, 4 Sr at 2.78 Å
Volume 231.3 Å³ per formula unit, formation energy -4730 kJ/mol
Same arrangement of atoms: RbCa2Ta3O10, CsBa2Nb3O10, RbCa2Nb3O10

---

RbNbTeO6
Space group Imma (No. 74), 36 atoms in the conventional cell
Cell: a = 7.164 Å, b = 7.285 Å, c = 10.238 Å
Rb ×4 at 0.5000 0.7500 0.3741; neighbours 18 O at 3.13–3.68 Å
Nb ×4 at 0.0000 0.5000 0.5000; neighbours 6 O at 1.94–1.97 Å
Te ×4 at 0.2500 0.2500 0.2500; neighbours 6 O at 1.89–1.93 Å
O ×4 at 0.5000 0.2500 0.3202; neighbours 2 Te at 1.93 Å, 3 Rb at 3.13–3.68 Å
O ×4 at 0.0000 0.7500 0.4353; neighbours 2 Nb at 1.94 Å, 3 Rb at 3.17–3.64 Å
O ×16 at 0.6962 0.4365 0.1277; neighbours 1 Te at 1.89 Å, 1 Nb at 1.97 Å, 3 Rb at 3.15–3.68 Å
Volume 133.6 Å³ per formula unit, formation energy -1798 kJ/mol

---

Polymorphs of RbNbO3 (±0.8 kcal/mol)

a) P-1, 85.1 Å³ per formula unit, energy above the lowest 0.0 kcal/mol
   Rb: 6 to 8 O at 2.74–3.64 Å
   Nb: 6 O at 1.78–2.42 Å
   O: 1 to 4 Nb at 1.78–2.42 Å, 1 to 4 Rb at 2.74–3.64 Å

b) C2/m, 81.6 Å³ per formula unit, energy above the lowest 1.8 kcal/mol
   Rb: 6 to 9 O at 2.66–3.58 Å
   Nb: 6 O at 1.79–2.28 Å
   O: 1 to 3 Nb at 1.79–2.28 Å, 1 to 4 Rb at 2.66–3.58 Å

c) R3m, 67.3 Å³ per formula unit, energy above the lowest 1.6 kcal/mol
   Rb: 12 O at 2.80–2.97 Å
   Nb: 6 O at 1.87–2.21 Å
   O: 2 Nb at 1.87–2.21 Å, 4 Rb at 2.80–2.97 Å